Crystal structures (computed, ±0.05 eV/atom)

### Mg2Ti3MoS8
Space group R-3m (No. 166), 42 atoms in the conventional cell
Cell: a = 7.284 Å, c = 17.898 Å
Mg ×6 at 0.0000 0.0000 0.6261; neighbours 4 S at 2.38 Å
Ti ×9 at 0.5000 0.0000 0.5000; neighbours 6 S at 2.49 Å
Mo ×3 at 0.3333 0.6667 0.6667; neighbours 6 S at 2.50 Å
S ×18 at 0.1782 0.3564 0.5799; neighbours 1 Mg at 2.39 Å, 2 Ti at 2.49 Å, 1 Mo at 2.50 Å
S ×6 at 0.6667 0.3333 0.5741; neighbours 1 Mg at 2.38 Å, 3 Ti at 2.49 Å
Volume 274.2 Å³ per formula unit, formation energy -1.353 eV/atom

---

### Li3Co2O5
Space group C2/m (No. 12), 40 atoms in the conventional cell
Cell: a = 9.478 Å, b = 2.795 Å, c = 12.219 Å, β = 101.69 °
Li ×4 at 0.5955 0.5000 0.7003; neighbours 6 O at 1.96–2.10 Å
Li ×2 at 0.5000 0.0000 0.5000; neighbours 6 O at 2.08 Å
Li ×4 at 0.3072 0.0000 0.0940; neighbours 6 O at 2.00–2.17 Å
Li ×2 at 0.5000 0.5000 0.0000; neighbours 6 O at 2.00–2.05 Å
Co ×4 at 0.3955 0.0000 0.8041; neighbours 6 O at 1.77–1.97 Å
Co ×4 at 0.2987 0.5000 0.5999; neighbours 6 O at 1.90–1.91 Å
O ×4 at 0.2616 0.5000 0.7467; neighbours 3 Co at 1.90–1.92 Å, 3 Li at 2.10–2.17 Å
O ×4 at 0.6639 0.5000 0.5482; neighbours 3 Co at 1.91 Å, 3 Li at 2.08 Å
O ×4 at 0.5675 0.0000 0.3487; neighbours 3 Co at 1.91–1.97 Å, 3 Li at 2.08 Å
O ×4 at 0.4717 0.5000 0.1577; neighbours 2 Co at 1.88 Å, 4 Li at 1.96–2.12 Å
O ×4 at 0.3463 0.0000 0.9363; neighbours 1 Co at 1.77 Å, 5 Li at 2.00–2.05 Å
Volume 79.2 Å³ per formula unit, formation energy -1.715 eV/atom

---

### Dy3Mn3Ga2Si
Space group P-6 (No. 174), 9 atoms in the conventional cell
Cell: a = 7.004 Å, c = 4.212 Å
Dy ×3 at 0.0023 0.4234 0.5000; neighbours 3 Ga at 2.96–2.98 Å, 2 Si at 2.96 Å, 6 Mn at 3.17–3.35 Å, 6 Dy at 3.60–4.21 Å
Mn ×3 at 0.0057 0.7637 0.0000; neighbours 3 Ga at 2.69–2.75 Å, 1 Si at 2.70 Å, 2 Mn at 2.90 Å, 6 Dy at 3.17–3.35 Å
Ga ×1 at 0.0000 0.0000 0.5000; neighbours 6 Mn at 2.69 Å, 3 Dy at 2.96 Å
Ga ×1 at 0.6667 0.3333 0.0000; neighbours 3 Mn at 2.75 Å, 6 Dy at 2.98 Å
Si ×1 at 0.3333 0.6667 0.0000; neighbours 3 Mn at 2.70 Å, 6 Dy at 2.96 Å
Volume 178.9 Å³ per formula unit, formation energy -0.516 eV/atom

---

### PrBrO2
Space group P2_1/m (No. 11), 8 atoms in the conventional cell
Cell: a = 5.084 Å, b = 4.356 Å, c = 6.662 Å, β = 106.44 °
Pr ×2 at 0.1939 0.2500 0.3428; neighbours 7 O at 2.37–2.73 Å, 4 Br at 3.00–3.67 Å
Br ×2 at 0.2220 0.2500 0.8987; neighbours 4 Pr at 3.00–3.67 Å
O ×2 at 0.7535 0.2500 0.4580; neighbours 1 O at 1.49 Å, 4 Pr at 2.53–2.73 Å
O ×2 at 0.6139 0.2500 0.6273; neighbours 1 O at 1.49 Å, 3 Pr at 2.37–2.42 Å
Volume 70.8 Å³ per formula unit, formation energy -2.284 eV/atom